Crystal structures of PuSi2 (computed, ±1.9 kJ/mol)

a) P6/mmm, 54.7 Å³ per formula unit, energy above the lowest 1.2 kJ/mol
   Pu: 12 Si at 3.03 Å, 8 Pu at 3.87–4.04 Å
   Si: 3 Si at 2.33 Å, 6 Pu at 3.03 Å

b) I4_1/amd, 55.2 Å³ per formula unit, energy above the lowest 0.0 kJ/mol
   Pu: 12 Si at 3.04–3.07 Å, 8 Pu at 3.98–4.02 Å
   Si: 3 Si at 2.31 Å, 6 Pu at 3.04–3.07 Å


Crystal structures of PuUN2 (±0.6 kcal/mol)

a) R-3m, 58.7 Å³ per formula unit, relative energy 0.0 kcal/mol; a = 3.464 Å, c = 16.950 Å
   Pu (0.333, 0.667, 0.667): 6 N at 2.50 Å
   U (0.667, 0.333, 0.833): 6 N at 2.40 Å
   N (0.333, 0.667, 0.912): 3 U at 2.40 Å, 3 Pu at 2.50 Å

b) P4/mmm, 58.4 Å³ per formula unit, relative energy 0.8 kcal/mol; a = 3.458 Å, c = 4.883 Å
   Pu (0.000, 0.000, 0.500): 6 N at 2.44 Å
   U (0.500, 0.500, 0.000): 6 N at 2.44 Å
   N (0.000, 0.000, 0.000): 2 Pu at 2.44 Å, 4 U at 2.45 Å
   N (0.500, 0.500, 0.500): 2 U at 2.44 Å, 4 Pu at 2.45 Å


Crystal structures of Rb (±7 meV/atom)

1) I-43m, 87.3 Å³ per formula unit, relative energy 14 meV/atom; a = 17.171 Å
   Rb (0.500, 0.500, 0.500): 16 Rb at 5.34–5.37 Å
   Rb (0.319, 0.681, 0.319): 10 Rb at 4.82–5.37 Å
   Rb (0.361, 0.955, 0.361): 12 Rb at 4.65–5.21 Å
   Rb (0.408, 0.218, 0.408): 11 Rb at 4.49–5.34 Å
2) I4/mmm, 87.7 Å³ per formula unit, relative energy 1 meV/atom; a = 5.234 Å, c = 6.404 Å
   Rb (0.500, 0.500, 0.500): 12 Rb at 4.89–5.23 Å
3) Fm-3m, 85.3 Å³ per formula unit, relative energy 0 meV/atom; a = 6.988 Å
   Rb (0.000, 0.000, 0.000): 12 Rb at 4.94 Å
4) C2/m, 87.8 Å³ per formula unit, relative energy 0 meV/atom; a = 9.891 Å, b = 14.377 Å, c = 4.947 Å, β = 93.0 °
   Rb (0.250, 0.000, 0.003): 12 Rb at 4.94–5.09 Å
   Rb (0.000, 0.249, 0.500): 12 Rb at 4.95–5.09 Å
5) P1, 87.4 Å³ per formula unit, relative energy 1 meV/atom; a = 4.867 Å, b = 8.176 Å, c = 8.925 Å, α = 94.0 °, β = 95.6 °, γ = 97.3 °
   Rb (0.387, 0.249, 0.130): 12 Rb at 4.84–5.42 Å
   Rb (0.111, 0.750, 0.370): 12 Rb at 4.84–5.43 Å
   Rb (0.611, 0.751, 0.870): 12 Rb at 4.85–5.42 Å
   Rb (0.891, 0.250, 0.630): 12 Rb at 4.84–5.43 Å
6) I4/mmm, 85.9 Å³ per formula unit, relative energy 0 meV/atom; a = 4.973 Å, c = 6.949 Å
   Rb (0.000, 0.000, 0.500): 12 Rb at 4.94–4.97 Å
7) Pm-3n, 87.0 Å³ per formula unit, relative energy 14 meV/atom; a = 8.863 Å
   Rb (0.000, 0.000, 0.000): 12 Rb at 4.95 Å
   Rb (0.500, 0.250, 0.000): 14 Rb at 4.43–5.43 Å
8) P6_3/mmc, 85.5 Å³ per formula unit, relative energy 1 meV/atom; a = 4.937 Å, c = 8.100 Å
   Rb (0.333, 0.667, 0.250): 12 Rb at 4.94–4.95 Å


Crystal structures of Rb12CaCl4O4

1) P1, 737.8 Å³ per formula unit, relative energy 0 meV/atom; a = 7.465 Å, b = 8.862 Å, c = 11.208 Å, α = 84.4 °, β = 89.3 °, γ = 89.3 °
   Rb: 2 to 3 Cl at 3.22–4.14 Å, 0 to 4 O at 2.60–3.06 Å
   Ca: 2 O at 2.11 Å, 2 Cl at 2.81–2.98 Å
   Cl: 6 to 8 Rb at 3.22–4.14 Å, 0 to 1 Ca at 2.81–2.98 Å
   O: 0 to 1 Ca at 2.11 Å, 5 to 6 Rb at 2.60–3.06 Å
2) P1, 746.7 Å³ per formula unit, relative energy 38 meV/atom; a = 7.645 Å, b = 7.687 Å, c = 13.160 Å, α = 85.9 °, β = 75.5 °, γ = 87.7 °
   Rb: 1 to 2 O at 2.55–3.18 Å, 1 to 4 Cl at 3.21–4.04 Å
   Ca: 1 O at 2.05 Å, 2 Cl at 2.74 Å
   Cl: 0 to 1 Ca at 2.74 Å, 5 to 8 Rb at 3.21–4.04 Å
   O: 5 to 6 Rb at 2.55–3.18 Å, 0 to 1 Ca at 2.05 Å